## Relaxed crystal structures (calculated, from a machine-learned potential, ±0.03 eV/atom)

Li4Cr3Fe2Ti3O16
Space group P1 (No. 1), 28 atoms in the conventional cell
Cell: a = 5.793 Å, b = 5.811 Å, c = 9.450 Å, α = 90.10 °, β = 90.26 °, γ = 119.76 °
Li ×1 at 0.6565 0.3217 0.8937
Li ×1 at 0.0017 0.0138 0.9934
Li ×1 at 0.9915 0.9937 0.4969
Li ×1 at 0.3355 0.6746 0.3970
Ti ×1 at 0.1564 0.8058 0.7234
Ti ×1 at 0.8518 0.6683 0.2091
Ti ×1 at 0.3459 0.1894 0.2225
Cr ×1 at 0.8270 0.1684 0.2131
Cr ×1 at 0.6577 0.8282 0.7138
Cr ×1 at 0.1779 0.3291 0.7067
Fe ×1 at 0.6765 0.3385 0.4934
Fe ×1 at 0.3412 0.6639 0.9918
O ×1 at 0.8375 0.6734 0.5990
O ×1 at 0.5191 0.4896 0.3353
O ×1 at 0.6608 0.3371 0.1036
O ×1 at 0.0016 0.0012 0.3120
O ×1 at 0.0031 0.9982 0.8094
O ×1 at 0.3268 0.1704 0.6019
O ×1 at 0.9646 0.4878 0.3364
O ×1 at 0.5161 0.0421 0.3395
O ×1 at 0.1640 0.8372 0.0999
O ×1 at 0.8484 0.1721 0.6052
O ×1 at 0.4736 0.9568 0.8390
O ×1 at 0.0283 0.5060 0.8350
O ×1 at 0.3268 0.6640 0.6032
O ×1 at 0.6775 0.8342 0.0992
O ×1 at 0.4680 0.5069 0.8329
O ×1 at 0.1646 0.3280 0.1013
Volume 276.2 Å³ per formula unit, formation energy -2.509 eV/atom

Li4Cr3Fe3V2O16
Space group Cm (No. 8), 56 atoms in the conventional cell
Cell: a = 10.071 Å, b = 5.819 Å, c = 9.306 Å, β = 90.95 °
Li ×2 at 0.1679 0.5000 0.9013
Li ×2 at 0.4991 0.5000 0.9897
Li ×2 at 0.5002 0.5000 0.4904
Li ×2 at 0.8339 0.5000 0.3989
V ×2 at 0.1648 0.5000 0.4997
V ×2 at 0.8318 0.5000 0.0014
Cr ×4 at 0.0874 0.2597 0.2149
Cr ×2 at 0.6744 0.5000 0.7135
Fe ×2 at 0.3245 0.5000 0.2259
Fe ×4 at 0.9137 0.2635 0.7223
O ×4 at 0.0893 0.2604 0.5890
O ×2 at 0.0220 0.5000 0.3406
O ×2 at 0.1688 0.5000 0.1039
O ×2 at 0.5008 0.5000 0.3018
O ×2 at 0.5014 0.5000 0.7998
O ×4 at 0.2368 0.2759 0.3465
O ×2 at 0.6729 0.5000 0.0926
O ×2 at 0.3226 0.5000 0.5835
O ×4 at 0.7578 0.2839 0.8456
O ×2 at 0.8350 0.5000 0.6027
O ×4 at 0.9139 0.2666 0.0875
O ×2 at 0.9819 0.5000 0.8507
Volume 272.7 Å³ per formula unit, formation energy -2.161 eV/atom

Li4Cr2Fe3V3O16
Space group P1 (No. 1), 28 atoms in the conventional cell
Cell: a = 5.789 Å, b = 5.802 Å, c = 9.445 Å, α = 91.02 °, β = 90.18 °, γ = 119.61 °
Li ×1 at 0.3202 0.6521 0.8995
Li ×1 at 0.0077 0.0013 0.9930
Li ×1 at 0.9938 0.0126 0.4928
Li ×1 at 0.6669 0.3104 0.4003
V ×1 at 0.7932 0.1432 0.7218
V ×1 at 0.2141 0.3381 0.2145
V ×1 at 0.3339 0.1994 0.7099
Cr ×1 at 0.3325 0.6716 0.4853
Cr ×1 at 0.6879 0.3510 0.9844
Fe ×1 at 0.6673 0.8701 0.2013
Fe ×1 at 0.1329 0.7862 0.2256
Fe ×1 at 0.8553 0.6653 0.7041
O ×1 at 0.6713 0.8380 0.5992
O ×1 at 0.4718 0.9500 0.3416
O ×1 at 0.3177 0.6407 0.1071
O ×1 at 0.0072 0.0189 0.3060
O ×1 at 0.0017 0.0082 0.8070
O ×1 at 0.1852 0.8614 0.5987
O ×1 at 0.4666 0.4952 0.3419
O ×1 at 0.0324 0.4970 0.3479
O ×1 at 0.8327 0.6791 0.0952
O ×1 at 0.1568 0.3365 0.6072
O ×1 at 0.9601 0.4795 0.8405
O ×1 at 0.5030 0.4610 0.8393
O ×1 at 0.6586 0.3223 0.6023
O ×1 at 0.8570 0.1894 0.0972
O ×1 at 0.5283 0.0329 0.8419
O ×1 at 0.3441 0.1888 0.1023
Volume 275.8 Å³ per formula unit, formation energy -2.191 eV/atom


## Relaxed crystal structure (±3 kJ/mol per atom)

### MgCr2Fe2O6
Space group P-1 (No. 2), 11 atoms in the conventional cell
Cell: a = 5.012 Å, b = 5.042 Å, c = 5.669 Å, α = 91.35 °, β = 113.15 °, γ = 119.74 °
Mg ×1 at 0.0000 0.0000 0.0000; neighbours 6 O at 2.02 Å
Cr ×2 at 0.3110 0.6552 0.9673; neighbours 6 O at 1.97–2.06 Å, 1 Fe at 2.64 Å
Fe ×2 at 0.6505 0.8182 0.4933; neighbours 6 O at 2.02–2.34 Å, 1 Cr at 2.64 Å
O ×2 at 0.1555 0.4183 0.2188; neighbours 2 Cr at 1.97–2.02 Å, 1 Mg at 2.02 Å, 2 Fe at 2.12–2.24 Å
O ×2 at 0.4648 0.0548 0.2236; neighbours 2 Cr at 1.99–2.05 Å, 1 Mg at 2.03 Å, 2 Fe at 2.09–2.17 Å
O ×2 at 0.7912 0.7449 0.2221; neighbours 2 Cr at 1.98–2.06 Å, 2 Fe at 2.02–2.34 Å, 1 Mg at 2.03 Å
Volume 110.0 Å³ per formula unit, formation energy -2182 kJ/mol